Relaxed crystal structure (calculated, ±0.03 eV/atom)

### BaMn2O8
Space group Fddd (No. 70), 88 atoms in the conventional cell, origin choice 2
Cell: a = 7.372 Å, b = 11.776 Å, c = 14.724 Å
Ba ×8 at 0.1250 0.1250 0.1250; neighbours 12 O at 2.83–2.92 Å
Mn ×16 at 0.1250 0.4281 0.1250; neighbours 4 O at 1.60–1.63 Å
O ×32 at 0.3220 0.1536 0.9599; neighbours 1 Mn at 1.63 Å, 2 Ba at 2.85–2.92 Å
O ×32 at 0.5449 0.9938 0.9017; neighbours 1 Mn at 1.60 Å, 1 Ba at 2.83 Å
Volume 159.8 Å³ per formula unit, formation energy -1.561 eV/atom